Crystal structures (calculated, ±1.2 kcal/mol per atom)

CsMg6BiO8
Space group P1 (No. 1), 16 atoms in the conventional cell
Cell: a = 5.567 Å, b = 5.748 Å, c = 8.332 Å, α = 88.87 °, β = 82.43 °, γ = 67.71 °
Cs ×1 at 0.8433 0.1046 0.0525
Mg ×1 at 0.4483 0.6129 0.8714
Mg ×1 at 0.5299 0.5854 0.5151
Mg ×1 at 0.4486 0.7665 0.1838
Mg ×1 at 0.4353 0.0436 0.7615
Mg ×1 at 0.1122 0.4554 0.2611
Mg ×1 at 0.0550 0.6073 0.6726
Bi ×1 at 0.9654 0.0394 0.4802
O ×1 at 0.2549 0.0930 0.3274
O ×1 at 0.6922 0.6953 0.6754
O ×1 at 0.7336 0.5493 0.3029
O ×1 at 0.4009 0.3842 0.7076
O ×1 at 0.4761 0.9108 0.9722
O ×1 at 0.1356 0.9442 0.6966
O ×1 at 0.2943 0.5538 0.0819
O ×1 at 0.1744 0.6542 0.4378
Volume 244.4 Å³ per formula unit, formation energy -860 kcal/mol

CsMnBi
Space group P4/nmm (No. 129), 6 atoms in the conventional cell, origin choice 2
Cell: a = 4.872 Å, c = 8.870 Å
Cs ×2 at 0.7500 0.7500 0.3550
Mn ×2 at 0.7500 0.2500 0.0000
Bi ×2 at 0.7500 0.7500 0.8200
Volume 105.3 Å³ per formula unit, formation energy -26 kcal/mol

Cs2MnBi2S5
Space group Pnma (No. 62), 40 atoms in the conventional cell
Cell: a = 15.722 Å, b = 4.127 Å, c = 18.301 Å
Cs ×4 at 0.0072 0.7500 0.6239
Cs ×4 at 0.0370 0.2500 0.8847
Mn ×4 at 0.2907 0.2500 0.8544
Bi ×4 at 0.7533 0.7500 0.4828
Bi ×4 at 0.2067 0.2500 0.1962
S ×4 at 0.6061 0.7500 0.2456
S ×4 at 0.8658 0.7500 0.9378
S ×4 at 0.2910 0.2500 0.3431
S ×4 at 0.8187 0.7500 0.3525
S ×4 at 0.6387 0.7500 0.0274
Volume 296.9 Å³ per formula unit, formation energy -206 kcal/mol

CsBiMo2O8
Space group Pccm (No. 49), 24 atoms in the conventional cell
Cell: a = 5.128 Å, b = 9.345 Å, c = 8.134 Å
Cs ×2 at 0.0000 0.5000 0.7500
Bi ×2 at 0.0000 0.0000 0.7500
Mo ×4 at 0.5248 0.1979 0.0000
O ×4 at 0.2611 0.0628 0.0000
O ×8 at 0.2644 0.1964 0.6740
O ×4 at 0.3767 0.3623 0.0000
Volume 194.9 Å³ per formula unit, formation energy -538 kcal/mol

Cs5BiMo4O16
Space group Cc (No. 9), 104 atoms in the conventional cell
Cell: a = 8.300 Å, b = 25.097 Å, c = 10.365 Å, β = 109.81 °
Cs ×4 at 0.3768 0.8121 0.5515
Cs ×4 at 0.1085 0.9399 0.4421
Cs ×4 at 0.3904 0.5600 0.5558
Cs ×4 at 0.6217 0.8119 0.9458
Cs ×4 at 0.9993 0.5605 0.7489
Bi ×4 at 0.9993 0.8040 0.7491
Mo ×4 at 0.2234 0.5717 0.1465
Mo ×4 at 0.2931 0.6878 0.8591
Mo ×4 at 0.7057 0.6877 0.6381
Mo ×4 at 0.7755 0.5718 0.3513
O ×4 at 0.7982 0.9394 0.5113
O ×4 at 0.7091 0.5178 0.2390
O ×4 at 0.1074 0.6820 0.9000
O ×4 at 0.2812 0.7489 0.7689
O ×4 at 0.8094 0.8650 0.7343
O ×4 at 0.3899 0.8185 0.0961
O ×4 at 0.1930 0.8645 0.2459
O ×4 at 0.9767 0.8109 0.5169
O ×4 at 0.7006 0.5605 0.4863
O ×4 at 0.4994 0.9259 0.5804
O ×4 at 0.4995 0.9257 0.9174
O ×4 at 0.7902 0.9819 0.7590
O ×4 at 0.1891 0.8652 0.7629
O ×4 at 0.3058 0.6351 0.7526
O ×4 at 0.5209 0.6886 0.4813
O ×4 at 0.7194 0.7492 0.7272
Volume 507.8 Å³ per formula unit, formation energy -1271 kcal/mol

CsBiNb2O7
Space group Pmc2_1 (No. 26), 22 atoms in the conventional cell
Cell: a = 11.329 Å, b = 5.402 Å, c = 5.474 Å
Cs ×2 at 0.5000 0.7596 0.2472
Nb ×4 at 0.7929 0.7451 0.7539
Bi ×2 at 0.0000 0.7776 0.1902
O ×4 at 0.8157 0.9443 0.0745
O ×4 at 0.8411 0.4663 0.9845
O ×4 at 0.3618 0.2771 0.2504
O ×2 at 0.0000 0.1784 0.2930
Volume 167.5 Å³ per formula unit, formation energy -626 kcal/mol

CsBiO3
Space group Pm-3m (No. 221), 5 atoms in the conventional cell
Cell: a = 4.288 Å
Cs ×1 at 0.5000 0.5000 0.5000
Bi ×1 at 0.0000 0.0000 0.0000
O ×3 at 0.0000 0.0000 0.5000
Volume 78.8 Å³ per formula unit, formation energy -123 kcal/mol

Cs2Bi4O7
Space group C2/c (No. 15), 208 atoms in the conventional cell
Cell: a = 21.041 Å, b = 12.935 Å, c = 15.900 Å, β = 95.94 °
Cs ×8 at 0.6780 0.6995 0.7947
Cs ×8 at 0.0763 0.9566 0.7040
Cs ×8 at 0.3403 0.7927 0.2057
Cs ×8 at 0.4130 0.9494 0.7885
Bi ×8 at 0.4961 0.2040 0.6188
Bi ×8 at 0.4274 0.0276 0.0339
Bi ×8 at 0.8992 0.0098 0.5423
Bi ×8 at 0.6523 0.7418 0.0430
Bi ×8 at 0.3211 0.2804 0.4621
Bi ×8 at 0.2569 0.9575 0.8876
Bi ×8 at 0.5117 0.7264 0.8790
Bi ×8 at 0.2423 0.9734 0.6293
O ×8 at 0.4096 0.1769 0.1034
O ×8 at 0.5896 0.8425 0.1207
O ×8 at 0.4318 0.6570 0.4761
O ×8 at 0.5151 0.0990 0.0269
O ×8 at 0.4382 0.5907 0.6506
O ×8 at 0.8108 0.8404 0.8461
O ×8 at 0.2668 0.8485 0.0261
O ×8 at 0.2608 0.0101 0.7595
O ×4 at 0.5000 0.2488 0.7500
O ×8 at 0.1847 0.0951 0.9784
O ×8 at 0.8335 0.9236 0.3846
O ×8 at 0.7077 0.8096 0.6449
O ×8 at 0.4574 0.9434 0.1447
O ×8 at 0.1618 0.0844 0.3768
O ×4 at 0.5000 0.7707 0.7500
Volume 269.0 Å³ per formula unit, formation energy -409 kcal/mol